## Mixtures of solids and their lowest-energy products at 0 K (computed, from a machine-learned potential)

Gd2S3 + Er = ErS + 2 GdS
Formation energies (kJ/mol): Gd2S3 -1155.3; Er 0.0; ErS -435.7; GdS -442.7.
ΔE = 1×(-435.7) + 2×(-442.7) − 1×(-1155.3) − 1×(0.0) ≈ -166 ± 20 kJ/mol

CoO + Pb: no products of lower energy found

21 PdSe2 + 28 Al = 6 Pd2Al + 11 Al2Se3 + 9 PdSe
Formation energies (kJ/mol): PdSe2 -94; Al 0; Pd2Al -253; Al2Se3 -508; PdSe -75.
ΔE = 6×(-253) + 11×(-508) + 9×(-75) − 21×(-94) − 28×(0) = -5807 ± 150 kJ/mol

NiI2 + Mg = Ni + MgI2
Formation energies (kJ/mol): NiI2 -97.9; Mg 0.0; Ni 0.0; MgI2 -367.5.
ΔE = 1×(0.0) + 1×(-367.5) − 1×(-97.9) − 1×(0.0) ≈ -270 ± 8 kJ/mol

Sc2Te3 + Cu: no products of lower energy found

2 Ag2Se + Th = 4 Ag + ThSe2
Formation energies (kJ/mol): Ag2Se -41.4; Th 0.0; Ag 0.0; ThSe2 -585.2.
ΔE = 4×(0.0) + 1×(-585.2) − 2×(-41.4) − 1×(0.0) ≈ -502 ± 30 kJ/mol

12 ZnTe + 9 Tm = 4 Tm2Te3 + TmZn12
Formation energies (kJ/mol): ZnTe -117.17; Tm 0.00; Tm2Te3 -782.33; TmZn12 -216.66.
ΔE = 4×(-782.33) + 1×(-216.66) − 12×(-117.17) − 9×(0.00) ≈ -1940 ± 120 kJ/mol

BeBr2 + TcBr4: no products of lower energy found

* * *

CdCl2 + EuCl2: no products of lower energy found
2 Sb2O5 + 5 Sn = 4 Sb + 5 SnO2   −8.87 ± 0.4 eV
Ga2Se3 + In = 2 GaSe + InSe   −0.39 ± 0.2 eV
3 GeTe + 2 Nd = 3 Ge + Nd2Te3   −8.22 ± 0.3 eV
PbBr2 + Ga: no products of lower energy found
BeF2 + Ir: no products of lower energy found
ZrS2 + Na2S = Na2ZrS3   −1.09 ± 0.14 eV
NaI + AgI: no products of lower energy found

* * *

TlF + SnF2 -> TlSnF3   -21 ± 4 kJ/mol
Gd2O3 + B2O3 -> 2 GdBO3   -173 ± 16 kJ/mol
PF5 + FeF2: no products of lower energy found
InBr3 + CoBr2: no products of lower energy found

* * *

La2S3 + Lu -> 2 LaS + LuS   -30 ± 5 kcal/mol
CeF4 + 2 Ag -> Ag2F + CeF3   -5 ± 3 kcal/mol
CoF3 + VF5: no products of lower energy found
K2Se + PdSe -> K2PdSe2   -13 ± 3 kcal/mol
PtO2 + OsO2: no products of lower energy found
CuF2 + Mg -> Cu + MgF2   -140 ± 1.8 kcal/mol

* * *

KCl + Ir: no products of lower energy found
BaSe + ThSe2: no products of lower energy found
K2Se + 2 GeSe ⟶ Ge + K2GeSe3   -29 ± 6 kcal/mol
PdF4 + 2 Mg ⟶ Pd + 2 MgF2   -408 ± 3 kcal/mol
PaCl5 + Rh: no products of lower energy found
BaS + Ho: no products of lower energy found

* * *

10 CeTe2 + Nd2Te3 = Ce10Te19 + 2 NdTe2   −20 ± 100 kJ/mol
PdCl2 + TcCl4: no products of lower energy found
RbBr + AcBr3: no products of lower energy found
6 AsF5 + 10 Tl = 5 AsF3 + 9 TlF + TlAsF6   −1387 ± 80 kJ/mol